Mixtures of solids and their lowest-energy products at 0 K (computed, machine-learned potential)

Tl2Te3 + 6 Na ⟶ 2 Tl + 3 Na2Te
Formation energies (kcal/mol): Tl2Te3 -19.4; Na 0.0; Tl 0.0; Na2Te -76.8.
ΔE = 2×(0.0) + 3×(-76.8) − 1×(-19.4) − 6×(0.0) ≈ -211 ± 10 kcal/mol

4 Cs2S + 3 PtS2 ⟶ 6 CsS + Cs2Pt3S4
Formation energies (kcal/mol): Cs2S -86.3; PtS2 -25.6; CsS -53.7; Cs2Pt3S4 -168.0.
ΔE = 6×(-53.7) + 1×(-168.0) − 4×(-86.3) − 3×(-25.6) ≈ -68 ± 11 kcal/mol


Crystal structures of Tl4MgV4Te4O20 (±20 kJ/mol)

1) P1, 514.4 Å³ per formula unit, energy above the lowest 29.4 kJ/mol; a = 7.241 Å, b = 7.892 Å, c = 9.068 Å, α = 86.8 °, β = 86.0 °, γ = 85.0 °
   Mg: 4 O at 1.95–2.02 Å
   Tl: 4 to 7 O at 2.28–3.10 Å
   V: 5 to 6 O at 1.63–2.38 Å
   Te: 3 to 4 O at 1.85–2.45 Å
   O: 0 to 2 V at 1.63–2.38 Å, 0 to 2 Tl at 2.28–3.10 Å, 0 to 2 Te at 1.85–2.45 Å, 0 to 1 Mg at 1.95–2.02 Å

2) P1, 484.7 Å³ per formula unit, energy above the lowest 28.6 kJ/mol; a = 7.223 Å, b = 7.567 Å, c = 8.892 Å, α = 94.0 °, β = 90.3 °, γ = 91.0 °
   Mg: 5 O at 1.99–2.25 Å
   Tl: 5 to 6 O at 2.47–3.13 Å
   V: 6 O at 1.64–2.59 Å
   Te: 4 O at 1.85–2.22 Å
   O: 1 to 2 V at 1.64–2.59 Å, 0 to 1 Mg at 1.99–2.25 Å, 0 to 2 Tl at 2.47–3.13 Å, 0 to 2 Te at 1.85–2.22 Å

3) P1, 503.5 Å³ per formula unit, energy above the lowest 0.0 kJ/mol; a = 6.970 Å, b = 8.077 Å, c = 8.948 Å, α = 91.0 °, β = 91.1 °, γ = 91.2 °
   Mg: 4 O at 1.90–2.14 Å
   Tl: 4 to 7 O at 2.47–3.12 Å
   V: 6 O at 1.64–2.32 Å
   Te: 3 to 4 O at 1.84–2.42 Å
   O: 1 to 2 V at 1.64–2.32 Å, 0 to 1 Mg at 1.90–2.14 Å, 0 to 2 Te at 1.84–2.42 Å, 0 to 2 Tl at 2.47–3.12 Å


Mixtures of solids and their lowest-energy products at 0 K

Tl2Te3 + U → Tl2Te + UTe2   -72 ± 5 kcal/mol
IrBr3 + FeBr3: no products of lower energy found
3 PBr5 + 5 In → 3 P + 5 InBr3   -318 ± 10 kcal/mol
SbBr3 + Dy → Sb + DyBr3   -128 ± 2 kcal/mol
Y2Te3 + Nd2Te3: no products of lower energy found
3 ZnBr2 + 2 Tb → 3 Zn + 2 TbBr3   -144 ± 5 kcal/mol
CaTe + Cs2Te: no products of lower energy found
PrCl3 + AlCl3: no products of lower energy found